## Relaxed crystal structures (computed, from a machine-learned potential, ±0.7 kcal/mol per atom)

WTeO6
Space group P2_1/c (No. 14), 16 atoms in the conventional cell
Cell: a = 5.047 Å, b = 5.225 Å, c = 8.855 Å, β = 124.74 °
Te ×2; neighbours 6 O at 1.89 Å
W ×2; neighbours 6 O at 1.89 Å
O ×4; neighbours 1 W at 1.89 Å, 1 Te at 1.89 Å
O ×4; neighbours 1 Te at 1.89 Å, 1 W at 1.89 Å
O ×4; neighbours 1 Te at 1.89 Å, 1 W at 1.90 Å
Volume 96.0 Å³ per formula unit, formation energy -286 kcal/mol

---

W2TeO8
Space group P1 (No. 1), 11 atoms in the conventional cell
Cell: a = 5.040 Å, b = 5.634 Å, c = 6.274 Å, α = 69.12 °, β = 70.24 °, γ = 89.72 °
Te ×1; neighbours 4 O at 1.91–2.14 Å
W ×1; neighbours 6 O at 1.71–2.24 Å
W ×1; neighbours 6 O at 1.71–2.29 Å
O ×1; neighbours 1 W at 1.82 Å, 1 Te at 2.08 Å
O ×1; neighbours 1 W at 1.71 Å
O ×1; neighbours 1 Te at 1.91 Å, 2 W at 2.12–2.18 Å
O ×1; neighbours 2 W at 1.78–2.24 Å
O ×1; neighbours 1 Te at 1.91 Å, 1 W at 1.93 Å
O ×1; neighbours 1 W at 1.71 Å
O ×1; neighbours 2 W at 1.89–1.95 Å
O ×1; neighbours 2 W at 1.95–2.29 Å, 1 Te at 2.14 Å
Volume 155.3 Å³ per formula unit, formation energy -456 kcal/mol

---

W5Te3O18
Space group C2 (No. 5), 104 atoms in the conventional cell
Cell: a = 15.283 Å, b = 9.400 Å, c = 11.799 Å, β = 92.04 °
Te ×4; neighbours 2 O at 1.93–1.99 Å
Te ×4; neighbours 2 O at 1.94–1.98 Å, 1 W at 2.82 Å
Te ×4; neighbours 2 O at 1.92–2.27 Å
W ×4; neighbours 6 O at 1.70–2.27 Å
W ×4; neighbours 6 O at 1.70–2.35 Å
W ×4; neighbours 6 O at 1.77–2.21 Å
W ×4; neighbours 6 O at 1.78–2.08 Å
W ×2; neighbours 6 O at 1.90–2.04 Å, 2 Te at 2.82 Å
W ×2; neighbours 6 O at 1.76–2.20 Å
O ×4; neighbours 1 W at 1.70 Å
O ×4; neighbours 2 W at 1.82–2.27 Å
O ×4; neighbours 2 W at 1.77–2.20 Å
O ×4; neighbours 2 W at 1.86–1.92 Å
O ×4; neighbours 1 W at 1.78 Å, 1 Te at 2.27 Å
O ×4; neighbours 1 Te at 1.94 Å, 1 W at 2.02 Å
O ×4; neighbours 1 W at 1.76 Å
O ×4; neighbours 2 W at 1.87–1.98 Å
O ×4; neighbours 1 W at 1.87 Å, 1 Te at 1.93 Å
O ×4; neighbours 2 W at 1.86–1.98 Å
O ×4; neighbours 1 Te at 1.98 Å, 2 W at 2.01–2.35 Å
O ×4; neighbours 3 W at 2.04–2.21 Å
O ×4; neighbours 1 W at 1.86 Å, 1 Te at 1.99 Å
O ×4; neighbours 1 W at 1.89 Å, 1 Te at 1.92 Å
O ×4; neighbours 1 W at 1.70 Å
O ×4; neighbours 3 W at 2.01–2.13 Å
O ×4; neighbours 2 W at 1.84–2.04 Å
O ×4; neighbours 2 W at 1.88–1.90 Å
Volume 423.5 Å³ per formula unit, formation energy -1000 kcal/mol

---

YW2TeO8
Space group P-1 (No. 2), 12 atoms in the conventional cell
Cell: a = 4.947 Å, b = 5.736 Å, c = 6.390 Å, α = 108.14 °, β = 107.48 °, γ = 93.81 °
Y ×1; neighbours 6 O at 2.34–2.44 Å
Te ×1; neighbours 2 O at 2.13 Å
W ×2; neighbours 6 O at 1.76–2.16 Å
O ×2; neighbours 1 W at 1.78 Å, 1 Y at 2.34 Å
O ×2; neighbours 1 W at 1.76 Å, 1 Y at 2.44 Å
O ×2; neighbours 2 W at 1.89–2.16 Å, 1 Te at 2.13 Å
O ×2; neighbours 2 W at 1.97–2.12 Å, 1 Y at 2.34 Å
Volume 161.8 Å³ per formula unit, formation energy -615 kcal/mol

---

Zn2WTeO6
Space group Pc (No. 7), 20 atoms in the conventional cell
Cell: a = 5.656 Å, b = 4.941 Å, c = 11.041 Å, β = 119.58 °
Zn ×2; neighbours 3 O at 1.93–1.99 Å
Zn ×2; neighbours 5 O at 1.94–2.14 Å
Te ×2; neighbours 3 O at 2.01–2.14 Å
W ×2; neighbours 6 O at 1.76–2.34 Å
O ×2; neighbours 1 Te at 2.01 Å, 1 W at 2.04 Å, 1 Zn at 2.04 Å
O ×2; neighbours 1 W at 1.78 Å, 1 Zn at 1.93 Å
O ×2; neighbours 1 W at 1.76 Å, 1 Zn at 2.14 Å
O ×2; neighbours 2 Zn at 1.99–2.04 Å, 1 Te at 2.08 Å, 1 W at 2.34 Å
O ×2; neighbours 1 Zn at 1.94 Å, 1 W at 1.98 Å, 1 Te at 2.14 Å
O ×2; neighbours 1 W at 1.86 Å, 2 Zn at 1.99–2.08 Å
Volume 134.2 Å³ per formula unit, formation energy -386 kcal/mol

---

Zn4W5Te3O18
Space group Cc (No. 9), 120 atoms in the conventional cell
Cell: a = 14.967 Å, b = 10.314 Å, c = 10.052 Å, β = 92.03 °
Zn ×4; neighbours 4 O at 2.00–2.11 Å
Zn ×4; neighbours 3 O at 1.97–2.00 Å
Zn ×4; neighbours 4 O at 1.98–2.09 Å
Zn ×4; neighbours 3 O at 1.95–2.03 Å
Te ×4; neighbours 1 O at 2.02 Å
Te ×4; neighbours 2 O at 2.12–2.27 Å, 1 W at 2.57 Å
Te ×4; neighbours 1 O at 2.01 Å
W ×4; neighbours 6 O at 1.76–2.28 Å
W ×4; neighbours 6 O at 1.93–2.05 Å, 1 W at 2.57 Å
W ×4; neighbours 6 O at 1.93–2.09 Å, 1 W at 2.57 Å
W ×4; neighbours 6 O at 2.02–2.18 Å, 1 Te at 2.57 Å
W ×4; neighbours 6 O at 1.77–2.28 Å
O ×4; neighbours 1 W at 1.91 Å, 2 Zn at 2.09 Å
O ×4; neighbours 2 W at 1.93–1.97 Å
O ×4; neighbours 2 W at 2.00–2.02 Å
O ×4; neighbours 2 W at 1.79–2.18 Å
O ×4; neighbours 2 W at 1.92–1.99 Å
O ×4; neighbours 2 W at 1.79–2.15 Å
O ×4; neighbours 1 Zn at 1.95 Å, 1 Te at 2.02 Å, 1 W at 2.03 Å
O ×4; neighbours 2 Zn at 1.99 Å, 1 W at 2.12 Å, 1 Te at 2.27 Å
O ×4; neighbours 2 Zn at 1.98–2.03 Å, 1 W at 2.11 Å, 1 Te at 2.12 Å
O ×4; neighbours 2 W at 1.93–2.28 Å, 1 Zn at 2.03 Å
O ×4; neighbours 1 W at 1.76 Å, 1 Zn at 2.00 Å
O ×4; neighbours 2 W at 1.95–2.28 Å, 1 Zn at 1.99 Å
O ×4; neighbours 3 W at 2.04–2.11 Å
O ×4; neighbours 1 W at 1.77 Å, 1 Zn at 1.96 Å
O ×4; neighbours 1 Zn at 1.97 Å, 1 Te at 2.01 Å, 1 W at 2.04 Å
O ×4; neighbours 3 W at 2.03–2.14 Å
O ×4; neighbours 2 W at 2.01–2.05 Å
O ×4; neighbours 1 W at 1.88 Å, 2 Zn at 2.08–2.11 Å
Volume 387.7 Å³ per formula unit, formation energy -1073 kcal/mol